Median bond lengths in relaxed crystals (calculated)

| bond | neighbours | average length, median (Å) | average length, middle 80% (Å) | crystals | example |
| --- | --- | --- | --- | --- | --- |
| Fe(III)–N | 3 | 1.80 | 1.74–1.86 | 8 | Ba3FeN3 |
| Fe(III)–N | 4 | 1.96 | 1.96–1.98 | 11 | GaFeN2 |